# Crystal structures (computed, ±0.03 eV/atom)

Na6Y5Nb3Si6S6O48
Space group P1 (No. 1), 222 atoms in the conventional cell
Cell: a = 8.846 Å, b = 15.583 Å, c = 23.124 Å, α = 89.79 °, β = 88.85 °, γ = 89.33 °
Na: neighbours 4 to 7 O at 2.26–3.03 Å
Y: neighbours 6 to 8 O at 2.08–2.74 Å
Nb: neighbours 6 O at 1.81–2.30 Å
Si: neighbours 4 O at 1.56–1.74 Å
S: neighbours 4 O at 1.44–1.53 Å
O: neighbours 0 to 1 Si at 1.56–1.74 Å, 0 to 2 Y at 2.08–2.74 Å, 0 to 1 S at 1.44–1.53 Å, 0 to 3 Na at 2.26–3.03 Å, 0 to 1 Nb at 1.81–2.30 Å
Volume 1062.2 Å³ per formula unit, formation energy -2.644 eV/atom

Na10Y7NbSi6S6O48
Space group P1 (No. 1), 234 atoms in the conventional cell
Cell: a = 9.158 Å, b = 15.757 Å, c = 22.765 Å, α = 90.21 °, β = 90.73 °, γ = 90.24 °
Na: neighbours 4 to 9 O at 2.22–3.05 Å
Y: neighbours 6 to 7 O at 2.10–2.76 Å
Nb: neighbours 6 O at 1.82–2.28 Å
Si: neighbours 4 O at 1.59–1.71 Å
S: neighbours 4 O at 1.45–1.50 Å
O: neighbours 0 to 1 Si at 1.59–1.71 Å, 0 to 2 Y at 2.10–2.76 Å, 0 to 3 Na at 2.22–3.05 Å, 0 to 1 S at 1.45–1.50 Å, 0 to 1 Nb at 1.82–2.28 Å
Volume 1094.9 Å³ per formula unit, formation energy -2.737 eV/atom

Na2Y6Nb2Si3S9O48
Space group P1 (No. 1), 210 atoms in the conventional cell
Cell: a = 8.903 Å, b = 14.969 Å, c = 23.654 Å, α = 89.77 °, β = 89.93 °, γ = 89.91 °
Na: neighbours 5 to 7 O at 2.24–3.04 Å
Y: neighbours 6 to 7 O at 2.02–2.82 Å
Nb: neighbours 6 O at 1.78–2.18 Å
Si: neighbours 4 O at 1.57–1.76 Å
S: neighbours 4 O at 1.44–1.54 Å
O: neighbours 0 to 1 S at 1.44–1.54 Å, 0 to 2 Y at 2.02–2.82 Å, 0 to 1 Nb at 1.78–2.18 Å, 0 to 1 Si at 1.57–1.76 Å, 0 to 1 Na at 2.24–3.04 Å
Volume 1050.7 Å³ per formula unit, formation energy -2.506 eV/atom